## Relaxed crystal structures (computed, ±0.03 eV per atom)

Sr2YSbO6
Space group Fm-3m (No. 225), 40 atoms in the conventional cell
Cell: a = 8.262 Å
Sr ×8 at 0.2500 0.2500 0.2500; neighbours 12 O at 2.92 Å
Y ×4 at 0.0000 0.0000 0.5000; neighbours 6 O at 2.18 Å
Sb ×4 at 0.0000 0.0000 0.0000; neighbours 6 O at 1.96 Å
O ×24 at 0.5000 0.5000 0.2367; neighbours 1 Sb at 1.96 Å, 1 Y at 2.18 Å, 4 Sr at 2.92 Å
Volume 141.0 Å³ per formula unit, formation energy -30.07 eV per formula unit
Same arrangement of atoms: Sr2CrReO6, Ca2InNbO6, Cs2CuBiF6, Rb2InGaBr6

TaSb3O8
Space group P1 (No. 1), 48 atoms in the conventional cell
Cell: a = 4.850 Å, b = 5.460 Å, c = 23.516 Å, α = 90.06 °, β = 90.00 °, γ = 90.07 °
Ta ×1 at 0.0078 0.1183 0.5716; neighbours 6 O at 1.87–2.05 Å
Ta ×1 at 0.4968 0.3702 0.8215; neighbours 6 O at 1.90–2.06 Å
Ta ×1 at 0.4967 0.6183 0.5714; neighbours 6 O at 1.87–2.06 Å
Ta ×1 at 0.4998 0.6262 0.0716; neighbours 6 O at 1.90–2.06 Å
Sb ×1 at 0.5460 0.9708 0.6975; neighbours 4 O at 2.01–2.27 Å
Sb ×1 at 0.5395 0.9711 0.1978; neighbours 4 O at 2.03–2.28 Å
Sb ×1 at 0.0021 0.1263 0.0733; neighbours 6 O at 1.93–2.03 Å
Sb ×1 at 0.5016 0.3738 0.3216; neighbours 6 O at 1.94–2.03 Å
Sb ×1 at 0.0394 0.5232 0.9474; neighbours 4 O at 2.01–2.27 Å
Sb ×1 at 0.0421 0.5253 0.4467; neighbours 4 O at 2.01–2.27 Å
Sb ×1 at 0.9572 0.4698 0.6972; neighbours 4 O at 2.01–2.27 Å
Sb ×1 at 0.9595 0.4752 0.1975; neighbours 4 O at 2.02–2.27 Å
Sb ×1 at 0.9945 0.8702 0.8231; neighbours 6 O at 1.93–2.03 Å
Sb ×1 at 0.0013 0.8738 0.3218; neighbours 6 O at 1.94–2.03 Å
Sb ×1 at 0.4551 0.0256 0.9481; neighbours 4 O at 2.01–2.27 Å
Sb ×1 at 0.4613 0.0261 0.4466; neighbours 4 O at 2.01–2.27 Å
O ×1 at 0.7032 0.0791 0.8513; neighbours 1 Sb at 1.93 Å, 1 Ta at 2.01 Å
O ×1 at 0.7015 0.0826 0.3510; neighbours 2 Sb at 1.97–1.99 Å
O ×1 at 0.2042 0.1568 0.2947; neighbours 2 Sb at 1.94–1.97 Å
O ×1 at 0.2067 0.1453 0.7964; neighbours 1 Sb at 1.93 Å, 1 Ta at 1.96 Å
O ×1 at 0.8330 0.1471 0.6508; neighbours 2 Sb at 2.02–2.16 Å, 1 Ta at 2.05 Å
O ×1 at 0.8321 0.1481 0.1521; neighbours 3 Sb at 2.03–2.17 Å
O ×1 at 0.1694 0.1848 0.4950; neighbours 1 Ta at 2.00 Å, 2 Sb at 2.01–2.27 Å
O ×1 at 0.1590 0.1806 0.9960; neighbours 3 Sb at 1.99–2.27 Å
O ×1 at 0.6608 0.3161 0.7455; neighbours 1 Ta at 1.98 Å, 2 Sb at 2.01–2.27 Å
O ×1 at 0.6592 0.3203 0.2451; neighbours 3 Sb at 1.98–2.28 Å
O ×1 at 0.3401 0.3533 0.4010; neighbours 3 Sb at 2.03–2.17 Å
O ×1 at 0.3321 0.3490 0.9020; neighbours 2 Sb at 2.01–2.16 Å, 1 Ta at 2.06 Å
O ×1 at 0.7089 0.3495 0.0483; neighbours 1 Ta at 1.90 Å, 1 Sb at 1.96 Å
O ×1 at 0.7150 0.3577 0.5465; neighbours 2 Ta at 1.87–2.02 Å
O ×1 at 0.2000 0.4282 0.6000; neighbours 2 Ta at 1.90–2.04 Å
O ×1 at 0.1999 0.4180 0.1001; neighbours 1 Sb at 1.96 Å, 1 Ta at 1.96 Å
O ×1 at 0.8013 0.5824 0.3511; neighbours 2 Sb at 1.97–1.99 Å
O ×1 at 0.7981 0.5777 0.8498; neighbours 1 Sb at 1.96 Å, 1 Ta at 1.96 Å
O ×1 at 0.2986 0.6569 0.2948; neighbours 2 Sb at 1.94–1.97 Å
O ×1 at 0.2892 0.6479 0.7984; neighbours 1 Ta at 1.90 Å, 1 Sb at 1.96 Å
O ×1 at 0.6705 0.6474 0.6512; neighbours 2 Sb at 2.01–2.16 Å, 1 Ta at 2.06 Å
O ×1 at 0.6666 0.6492 0.1518; neighbours 2 Sb at 2.02–2.15 Å, 1 Ta at 2.06 Å
O ×1 at 0.3342 0.6844 0.4950; neighbours 1 Ta at 2.00 Å, 2 Sb at 2.01–2.27 Å
O ×1 at 0.3344 0.6799 0.9957; neighbours 1 Ta at 1.98 Å, 2 Sb at 2.02–2.27 Å
O ×1 at 0.8405 0.8153 0.7454; neighbours 3 Sb at 2.00–2.27 Å
O ×1 at 0.8428 0.8202 0.2455; neighbours 3 Sb at 1.97–2.27 Å
O ×1 at 0.1627 0.8503 0.9019; neighbours 3 Sb at 2.02–2.17 Å
O ×1 at 0.1629 0.8534 0.4011; neighbours 3 Sb at 2.03–2.17 Å
O ×1 at 0.7887 0.8576 0.5465; neighbours 2 Ta at 1.87–2.01 Å
O ×1 at 0.7883 0.8524 0.0463; neighbours 1 Sb at 1.93 Å, 1 Ta at 1.96 Å
O ×1 at 0.2919 0.9166 0.1017; neighbours 1 Sb at 1.93 Å, 1 Ta at 2.01 Å
O ×1 at 0.3037 0.9279 0.5998; neighbours 2 Ta at 1.89–2.04 Å
Volume 155.7 Å³ per formula unit, formation energy -24.17 eV per formula unit